## Reactions of solids, 0 K (computed)

3 CdTe + Ga2Se3 ⟶ 3 CdSe + Ga2Te3   32 ± 30 kJ/mol
3 SrCl2 + Lu2S3 ⟶ 3 SrS + 2 LuCl3   295 ± 30 kJ/mol
3 SrS + La2Te3 ⟶ 3 SrTe + La2S3   -51 ± 30 kJ/mol
Rb2Se + CdF2 ⟶ 2 RbF + CdSe   -193 ± 17 kJ/mol

4 YBr3 + Zr3N4 ⟶ 4 YN + 3 ZrBr4   895 ± 80 kJ/mol
BeCl2 + SrF2 ⟶ BeF2 + SrCl2   -140 ± 4 kJ/mol
2 AlI3 + Y2S3 ⟶ Al2S3 + 2 YI3   -120 ± 30 kJ/mol
3 Na2Te + Ca3N2 ⟶ 2 Na3N + 3 CaTe   433 ± 50 kJ/mol
2 CdCl2 + HfS2 ⟶ 2 CdS + HfCl4   -8 ± 20 kJ/mol
Ag3N + AlI3 ⟶ 3 AgI + AlN   -517 ± 30 kJ/mol
2 SrS + HfCl4 ⟶ 2 SrCl2 + HfS2   -228 ± 20 kJ/mol
2 ZnF2 + HfI4 ⟶ 2 ZnI2 + HfF4   -334 ± 8 kJ/mol

BeSe + ZnBr2 ⟶ BeBr2 + ZnSe   -2 ± 3 kcal/mol
2 Y2Te3 + 3 ZrBr4 ⟶ 4 YBr3 + 3 ZrTe2   -123 ± 17 kcal/mol
2 Sc2O3 + 3 ZrSe2 ⟶ 2 Sc2Se3 + 3 ZrO2   -8 ± 13 kcal/mol
3 SrTe + 2 AlCl3 ⟶ 3 SrCl2 + Al2Te3   -46 ± 10 kcal/mol
2 Ag3N + Gd2S3 ⟶ 3 Ag2S + 2 GdN   -59 ± 10 kcal/mol
Ga2S3 + 2 NdI3 ⟶ 2 GaI3 + Nd2S3   -3 ± 7 kcal/mol
2 Ca3N2 + 3 ZrI4 ⟶ 6 CaI2 + Zr3N4   -490 ± 20 kcal/mol
2 NaCl + Rb2O ⟶ Na2O + 2 RbCl   -33 ± 3 kcal/mol
3 CaTe + 2 GdCl3 ⟶ 3 CaCl2 + Gd2Te3   -16 ± 10 kcal/mol
Ag2O + CdS ⟶ Ag2S + CdO   -23 ± 3 kcal/mol